Relaxed crystal structures (computed, from a machine-learned potential, ±0.03 eV per atom)

### Sr3Al2PO4F10
Space group P2_1/c (No. 14), 80 atoms in the conventional cell
Cell: a = 7.288 Å, b = 7.097 Å, c = 20.313 Å, β = 91.18 °
Sr ×4 at 0.2209 0.8010 0.0002
Sr ×4 at 0.5067 0.5565 0.1957
Sr ×4 at 0.0161 0.4474 0.3081
Al ×4 at 0.0263 0.4982 0.1458
Al ×4 at 0.5284 0.0137 0.1374
P ×4 at 0.2776 0.2612 0.0537
O ×4 at 0.2517 0.3963 0.1124
O ×4 at 0.4577 0.1532 0.0621
O ×4 at 0.1232 0.1312 0.0364
O ×4 at 0.3007 0.4330 0.0064
F ×4 at 0.0521 0.7116 0.0992
F ×4 at 0.1739 0.6114 0.2078
F ×4 at 0.8830 0.3956 0.0875
F ×4 at 0.0205 0.2950 0.1979
F ×4 at 0.8409 0.5976 0.1907
F ×4 at 0.5781 0.2230 0.1850
F ×4 at 0.7535 0.0097 0.1041
F ×4 at 0.6196 0.8831 0.2080
F ×4 at 0.4669 0.7928 0.0982
F ×4 at 0.3093 0.0105 0.1762
Volume 262.6 Å³ per formula unit, formation energy −73.18 eV per formula unit

---

### Pb3AlOF9
Space group P2_1/c (No. 14), 56 atoms in the conventional cell
Cell: a = 5.657 Å, b = 5.671 Å, c = 25.857 Å, β = 102.41 °
Al ×4 at 0.1321 0.7111 0.9019
Pb ×4 at 0.6752 0.2055 0.9291
Pb ×4 at 0.0800 0.2142 0.8078
Pb ×4 at 0.5484 0.6828 0.8086
O ×4 at 0.2986 0.3149 0.0151
F ×4 at 0.9250 0.9586 0.8807
F ×4 at 0.1149 0.6555 0.8309
F ×4 at 0.1398 0.7761 0.9682
F ×4 at 0.3174 0.4509 0.9164
F ×4 at 0.3888 0.8923 0.8978
F ×4 at 0.8659 0.5254 0.8941
F ×4 at 0.2482 0.4534 0.7462
F ×4 at 0.7481 0.4560 0.7502
F ×4 at 0.5203 0.2585 0.8364
Volume 202.5 Å³ per formula unit, formation energy −34.16 eV per formula unit

---

### Sr3AlO4F
Space group I4/mcm (No. 140), 36 atoms in the conventional cell
Cell: a = 6.721 Å, c = 11.111 Å
Sr ×8 at 0.8325 0.3325 0.5000
Sr ×4 at 0.0000 0.0000 0.2500
Al ×4 at 0.0000 0.5000 0.2500
O ×16 at 0.8570 0.3570 0.1481
F ×4 at 0.0000 0.0000 0.5000
Volume 125.5 Å³ per formula unit, formation energy −31.08 eV per formula unit